Relaxed crystal structures (calculated, machine-learned potential, ±0.03 eV per atom)

### HoSiO3
Space group Pm-3m (No. 221), 5 atoms in the conventional cell
Cell: a = 3.613 Å
Ho ×1 at 0.0000 0.0000 0.0000
Si ×1 at 0.5000 0.5000 0.5000
O ×3 at 0.5000 0.5000 0.0000
Volume 47.2 Å³ per formula unit, formation energy -14.38 eV per formula unit
Same arrangement of atoms: GdZrO3, BaNpO3, BaSnO3, SrCoO3

### Ho2Si2O7
Space group P-1 (No. 2), 44 atoms in the conventional cell
Cell: a = 6.580 Å, b = 6.604 Å, c = 11.951 Å, α = 94.23 °, β = 90.86 °, γ = 91.84 °
Ho ×2 at 0.6740 0.1736 0.8906
Ho ×2 at 0.3681 0.2241 0.6327
Ho ×2 at 0.8837 0.9093 0.6409
Ho ×2 at 0.9527 0.6724 0.8839
Si ×2 at 0.1445 0.6259 0.3819
Si ×2 at 0.3782 0.7271 0.5954
Si ×2 at 0.4903 0.6672 0.8256
Si ×2 at 0.1560 0.1494 0.8847
O ×2 at 0.0036 0.9870 0.8142
O ×2 at 0.0009 0.3346 0.9183
O ×2 at 0.3504 0.2125 0.8144
O ×2 at 0.2304 0.0851 0.0054
O ×2 at 0.0722 0.4175 0.3129
O ×2 at 0.9634 0.7723 0.4267
O ×2 at 0.2885 0.7811 0.3138
O ×2 at 0.2876 0.5735 0.4907
O ×2 at 0.3528 0.4877 0.1255
O ×2 at 0.3787 0.1371 0.2121
O ×2 at 0.6980 0.2912 0.0928
O ×2 at 0.5981 0.4295 0.3041
O ×2 at 0.4128 0.1729 0.4473
O ×2 at 0.7716 0.0929 0.3764
Volume 129.4 Å³ per formula unit, formation energy -39.73 eV per formula unit

### Ho2Sn2O7
Space group Fd-3m (No. 227), 88 atoms in the conventional cell, origin choice 2
Cell: a = 10.329 Å
Ho ×16 at 0.7500 0.7500 0.0000
Sn ×16 at 0.7500 0.7500 0.5000
O ×8 at 0.6250 0.6250 0.1250
O ×48 at 0.1250 0.9120 0.6250
Volume 137.7 Å³ per formula unit, formation energy -32.48 eV per formula unit
Same arrangement of atoms: Eu2Ru2O7, Hg2Sb2O7, Eu2Sn2O7, Y2Zr2O7

### HoSnO3
Space group R3m (No. 160), 15 atoms in the conventional cell
Cell: a = 6.175 Å, c = 7.993 Å
Ho ×3 at 0.3333 0.6667 0.6748
Sn ×3 at 0.3333 0.6667 0.2993
O ×9 at 0.4820 0.9640 0.4531
Volume 88.0 Å³ per formula unit, formation energy -11.87 eV per formula unit
Same arrangement of atoms: DyBiO3, FeAsO3

### ZnHoSn2O6
Space group P1 (No. 1), 20 atoms in the conventional cell
Cell: a = 5.425 Å, b = 6.076 Å, c = 7.735 Å, α = 94.70 °, β = 90.34 °, γ = 91.29 °
Ho ×1 at 0.0359 0.6416 0.9828
Ho ×1 at 0.5242 0.3685 0.5077
Zn ×1 at 0.5315 0.3751 0.0019
Zn ×1 at 0.0062 0.6957 0.5480
Sn ×1 at 0.9965 0.2104 0.7302
Sn ×1 at 0.0225 0.2007 0.2326
Sn ×1 at 0.5215 0.8015 0.2770
Sn ×1 at 0.4941 0.8529 0.7628
O ×1 at 0.1401 0.2225 0.4814
O ×1 at 0.0879 0.9015 0.7708
O ×1 at 0.1959 0.9144 0.1709
O ×1 at 0.3047 0.3930 0.8030
O ×1 at 0.2774 0.4390 0.1852
O ×1 at 0.3611 0.7232 0.5020
O ×1 at 0.6520 0.6942 0.0493
O ×1 at 0.6719 0.1103 0.2908
O ×1 at 0.6739 0.0857 0.6320
O ×1 at 0.8311 0.5088 0.7141
O ×1 at 0.7858 0.5913 0.3617
O ×1 at 0.8748 0.2698 0.9958
Volume 127.0 Å³ per formula unit, formation energy -22.59 eV per formula unit

### SrHoO3
Space group Pm-3m (No. 221), 5 atoms in the conventional cell
Cell: a = 4.229 Å
Sr ×1 at 0.0000 0.0000 0.0000
Ho ×1 at 0.5000 0.5000 0.5000
O ×3 at 0.5000 0.5000 0.0000
Volume 75.6 Å³ per formula unit, formation energy -14.70 eV per formula unit
Same arrangement of atoms: LiSmO3, SrBeO3, KZrO3, BaThO3